Relaxed crystal structure (computed, machine-learned potential, ±0.05 eV per atom)

### NaSn
Space group I4_1/acd (No. 142), 64 atoms in the conventional cell, origin choice 2
Cell: a = 10.363 Å, c = 17.279 Å
Na ×16 at 0.8746 0.0000 0.2500; neighbours 8 Sn at 3.37–3.51 Å, 4 Na at 3.60–3.62 Å
Na ×16 at 0.3738 0.6238 0.1250; neighbours 6 Sn at 3.32–3.44 Å, 5 Na at 3.60–3.70 Å
Sn ×32 at 0.5700 0.6244 0.4357; neighbours 3 Sn at 2.97 Å, 7 Na at 3.32–3.51 Å
Volume 58.0 Å³ per formula unit, formation energy -0.49 eV per formula unit